Crystal structures (calculated, ±0.07 eV/atom)

### GaV12Ge2S24
Space group Imm2 (No. 44), 78 atoms in the conventional cell
Cell: a = 6.789 Å, b = 20.358 Å, c = 9.599 Å
V ×8 at 0.2921 0.6661 0.8965; neighbours 6 S at 2.27–2.55 Å, 3 V at 2.81 Å
V ×4 at 0.2934 0.0000 0.8956; neighbours 6 S at 2.27–2.55 Å, 3 V at 2.81–2.82 Å
V ×4 at 0.5000 0.7352 0.1030; neighbours 6 S at 2.27–2.55 Å, 3 V at 2.81 Å
V ×4 at 0.0000 0.5690 0.6046; neighbours 6 S at 2.27–2.55 Å, 3 V at 2.81 Å
V ×4 at 0.0000 0.9034 0.6038; neighbours 6 S at 2.27–2.55 Å, 3 V at 2.82 Å
Ga ×2 at 0.5000 0.0000 0.5003; neighbours 4 S at 2.28 Å
Ge ×4 at 0.0000 0.8331 0.9998; neighbours 4 S at 2.24 Å
S ×8 at 0.7697 0.6670 0.6346; neighbours 1 Ge at 2.24 Å, 3 V at 2.55 Å
S ×4 at 0.7734 0.0000 0.6377; neighbours 1 Ga at 2.28 Å, 3 V at 2.52 Å
S ×4 at 0.0000 0.7434 0.8646; neighbours 1 Ge at 2.24 Å, 3 V at 2.55 Å
S ×4 at 0.5000 0.5768 0.3662; neighbours 1 Ge at 2.24 Å, 3 V at 2.55 Å
S ×4 at 0.5000 0.9085 0.3623; neighbours 1 Ga at 2.29 Å, 3 V at 2.52 Å
S ×4 at 0.2605 0.5000 0.6303; neighbours 3 V at 2.27 Å
S ×8 at 0.2605 0.8340 0.6303; neighbours 3 V at 2.27 Å
S ×4 at 0.5000 0.9130 0.8699; neighbours 3 V at 2.27 Å
S ×4 at 0.0000 0.7470 0.3694; neighbours 3 V at 2.27 Å
S ×4 at 0.5000 0.5793 0.8699; neighbours 3 V at 2.27 Å
Volume 663.3 Å³ per formula unit, formation energy -1.030 eV/atom

### GaV20Ge4S40
Space group I-4 (No. 82), 130 atoms in the conventional cell
Cell: a = 15.177 Å, c = 9.598 Å
V ×8 at 0.2834 0.8593 0.8530; neighbours 6 S at 2.27–2.55 Å, 3 V at 2.80–2.82 Å
V ×8 at 0.9829 0.7577 0.3530; neighbours 6 S at 2.27–2.55 Å, 3 V at 2.80–2.82 Å
V ×8 at 0.5826 0.9586 0.3546; neighbours 6 S at 2.27–2.55 Å, 3 V at 2.81–2.82 Å
V ×8 at 0.8824 0.0584 0.8534; neighbours 6 S at 2.27–2.55 Å, 3 V at 2.81 Å
V ×8 at 0.1829 0.1588 0.3539; neighbours 6 S at 2.27–2.55 Å, 3 V at 2.81 Å
Ga ×2 at 0.5000 0.0000 0.7500; neighbours 4 S at 2.28 Å
Ge ×8 at 0.0998 0.1999 0.7497; neighbours 4 S at 2.24 Å
S ×8 at 0.0963 0.9522 0.6196; neighbours 3 V at 2.27 Å
S ×8 at 0.7960 0.8516 0.1200; neighbours 3 V at 2.27 Å
S ×8 at 0.3958 0.0523 0.1199; neighbours 3 V at 2.27 Å
S ×8 at 0.6953 0.1520 0.6194; neighbours 3 V at 2.27 Å
S ×8 at 0.9952 0.2526 0.1193; neighbours 3 V at 2.27 Å
S ×8 at 0.7921 0.8539 0.6152; neighbours 1 Ge at 2.24 Å, 3 V at 2.54 Å
S ×8 at 0.3901 0.0550 0.6125; neighbours 1 Ga at 2.28 Å, 3 V at 2.52 Å
S ×8 at 0.9919 0.2539 0.6152; neighbours 1 Ge at 2.24 Å, 3 V at 2.55 Å
S ×8 at 0.0919 0.9542 0.1149; neighbours 1 Ge at 2.25 Å, 3 V at 2.55 Å
S ×8 at 0.6924 0.1538 0.1152; neighbours 1 Ge at 2.24 Å, 3 V at 2.55 Å
Volume 1105.4 Å³ per formula unit, formation energy -1.016 eV/atom

### Ga2V12GeS24
Space group Imm2 (No. 44), 78 atoms in the conventional cell
Cell: a = 6.789 Å, b = 20.360 Å, c = 9.599 Å
V ×8 at 0.2919 0.6672 0.1046; neighbours 6 S at 2.27–2.55 Å, 3 V at 2.82–2.85 Å
V ×4 at 0.2904 0.0000 0.1040; neighbours 6 S at 2.27–2.55 Å, 3 V at 2.83–2.85 Å
V ×4 at 0.5000 0.5982 0.8961; neighbours 6 S at 2.27–2.55 Å, 3 V at 2.82 Å
V ×4 at 0.0000 0.7628 0.3943; neighbours 6 S at 2.28–2.52 Å, 3 V at 2.83–2.85 Å
V ×4 at 0.5000 0.9303 0.8965; neighbours 6 S at 2.27–2.55 Å, 3 V at 2.83 Å
Ga ×4 at 0.5000 0.6664 0.4999; neighbours 4 S at 2.27 Å
Ge ×2 at 0.5000 0.0000 0.5004; neighbours 4 S at 2.23 Å
S ×8 at 0.7600 0.6675 0.8698; neighbours 3 V at 2.27 Å
S ×4 at 0.7604 0.0000 0.8702; neighbours 3 V at 2.27 Å
S ×4 at 0.5000 0.7540 0.1294; neighbours 3 V at 2.27 Å
S ×4 at 0.0000 0.9196 0.6304; neighbours 3 V at 2.28 Å
S ×4 at 0.0000 0.5867 0.6303; neighbours 3 V at 2.27 Å
S ×8 at 0.7729 0.6661 0.3629; neighbours 1 Ga at 2.27 Å, 3 V at 2.52 Å
S ×4 at 0.7695 0.0000 0.3662; neighbours 1 Ge at 2.24 Å, 3 V at 2.55 Å
S ×4 at 0.0000 0.5897 0.1343; neighbours 1 Ge at 2.23 Å, 3 V at 2.55 Å
S ×4 at 0.5000 0.7579 0.6355; neighbours 1 Ga at 2.27 Å, 3 V at 2.52 Å
S ×4 at 0.0000 0.9245 0.1384; neighbours 1 Ga at 2.28 Å, 3 V at 2.52 Å
Volume 663.4 Å³ per formula unit, formation energy -1.060 eV/atom

### V9GaSiGe
Space group Pmm2 (No. 25), 24 atoms in the conventional cell
Cell: a = 4.752 Å, b = 4.752 Å, c = 14.268 Å
V ×1 at 0.5000 0.5000 0.2486; neighbours 10 V at 2.40–2.92 Å, 2 Ge at 2.66 Å, 2 Ga at 2.66 Å
V ×1 at 0.5000 0.5000 0.5854; neighbours 10 V at 2.38–2.92 Å, 2 Ge at 2.66 Å, 2 Ga at 2.66 Å
V ×1 at 0.5000 0.5000 0.9171; neighbours 10 V at 2.33–2.91 Å, 4 Si at 2.65 Å
V ×2 at 0.0000 0.2449 0.9964; neighbours 10 V at 2.33–2.92 Å, 3 Si at 2.62–2.65 Å, 1 Ga at 2.69 Å
V ×2 at 0.0000 0.2503 0.3331; neighbours 10 V at 2.37–2.96 Å, 2 Ge at 2.66 Å, 2 Ga at 2.68 Å
V ×2 at 0.0000 0.2523 0.6711; neighbours 10 V at 2.35–2.97 Å, 1 Si at 2.60 Å, 2 Ge at 2.66 Å, 1 Ga at 2.69 Å
V ×2 at 0.2547 0.0000 0.1628; neighbours 10 V at 2.33–2.96 Å, 1 Si at 2.61 Å, 2 Ga at 2.67 Å, 1 Ge at 2.68 Å
V ×2 at 0.2536 0.0000 0.5006; neighbours 10 V at 2.34–2.97 Å, 2 Ga at 2.66 Å, 2 Ge at 2.67 Å
V ×2 at 0.2458 0.0000 0.8360; neighbours 10 V at 2.34–2.92 Å, 3 Si at 2.62–2.65 Å, 1 Ge at 2.68 Å
V ×1 at 0.5000 0.5000 0.0803; neighbours 10 V at 2.33–2.92 Å, 2 Si at 2.64 Å, 2 Ga at 2.66 Å
V ×1 at 0.5000 0.5000 0.4164; neighbours 10 V at 2.40–2.91 Å, 2 Ge at 2.66 Å, 2 Ga at 2.67 Å
V ×1 at 0.5000 0.5000 0.7520; neighbours 10 V at 2.36–2.92 Å, 2 Si at 2.65 Å, 2 Ge at 2.66 Å
Ga ×1 at 0.0000 0.5000 0.1649; neighbours 12 V at 2.66–2.69 Å
Ga ×1 at 0.0000 0.5000 0.5017; neighbours 12 V at 2.66–2.69 Å
Si ×1 at 0.0000 0.5000 0.8338; neighbours 12 V at 2.60–2.66 Å
Si ×1 at 0.5000 0.0000 0.9990; neighbours 12 V at 2.61–2.65 Å
Ge ×1 at 0.5000 0.0000 0.3321; neighbours 12 V at 2.66–2.68 Å
Ge ×1 at 0.5000 0.0000 0.6686; neighbours 12 V at 2.66–2.68 Å
Volume 161.1 Å³ per formula unit, formation energy -0.339 eV/atom

### Tc2GaGe
Space group C2/m (No. 12), 8 atoms in the conventional cell
Cell: a = 8.220 Å, b = 2.896 Å, c = 4.996 Å, β = 101.78 °
Ga ×2 at 0.0000 0.0000 0.0000; neighbours 6 Tc at 2.60–2.65 Å, 4 Ge at 2.89 Å, 2 Ga at 2.90 Å
Tc ×4 at 0.2450 0.0000 0.7429; neighbours 3 Ge at 2.57–2.63 Å, 3 Ga at 2.60–2.65 Å, 6 Tc at 2.84–2.94 Å
Ge ×2 at 0.0000 0.5000 0.5000; neighbours 6 Tc at 2.57–2.63 Å, 4 Ga at 2.89 Å
Volume 58.2 Å³ per formula unit, formation energy -0.024 eV/atom

### GaGeTe2
Space group P-1 (No. 2), 8 atoms in the conventional cell
Cell: a = 3.803 Å, b = 3.992 Å, c = 16.445 Å, α = 89.61 °, β = 89.95 °, γ = 61.57 °
Ga ×2 at 0.8501 0.3056 0.6819; neighbours 3 Te at 2.66–2.68 Å, 2 Ge at 2.82 Å
Ge ×2 at 0.6541 0.6863 0.1915; neighbours 3 Te at 2.72–2.78 Å, 2 Ga at 2.82 Å
Te ×2 at 0.3363 0.3224 0.0962; neighbours 3 Ge at 2.72–2.78 Å
Te ×2 at 0.1700 0.6664 0.5960; neighbours 3 Ga at 2.66–2.68 Å
Volume 109.8 Å³ per formula unit, formation energy -0.090 eV/atom

### U3Ga2Ge3
Space group Fmm2 (No. 42), 64 atoms in the conventional cell
Cell: a = 10.734 Å, b = 11.416 Å, c = 10.659 Å
U ×8 at 0.0000 0.1900 0.8286; neighbours 5 U at 2.70–4.34 Å, 6 Ge at 2.92–3.21 Å, 4 Ga at 3.29–3.82 Å
U ×8 at 0.3138 0.0000 0.1703; neighbours 6 Ge at 2.94–3.07 Å, 4 Ga at 2.98–3.48 Å, 7 U at 3.40–4.58 Å
U ×8 at 0.5000 0.8606 0.6528; neighbours 7 U at 2.70–4.58 Å, 5 Ge at 2.83–3.12 Å, 4 Ga at 3.17–3.41 Å
Ga ×8 at 0.2500 0.2500 0.9947; neighbours 4 Ge at 2.64–3.00 Å, 6 U at 3.29–3.48 Å
Ga ×8 at 0.1263 0.0000 0.3759; neighbours 3 Ge at 2.64–2.67 Å, 1 Ga at 2.71 Å, 6 U at 2.98–3.82 Å
Ge ×8 at 0.3591 0.0000 0.4551; neighbours 1 Ga at 2.64 Å, 6 U at 2.95–3.07 Å
Ge ×8 at 0.0000 0.8610 0.5327; neighbours 4 Ga at 2.67–3.00 Å, 5 U at 2.83–3.21 Å
Ge ×8 at 0.2500 0.7500 0.2426; neighbours 2 Ga at 2.64–2.69 Å, 6 U at 2.92–3.12 Å
Volume 163.3 Å³ per formula unit, formation energy -0.251 eV/atom

### YbGaGe
Space group P6_3/mmc (No. 194), 12 atoms in the conventional cell
Cell: a = 4.180 Å, c = 16.856 Å
Yb ×2 at 0.0000 0.0000 0.2500; neighbours 6 Ga at 2.92 Å, 6 Ge at 3.37 Å, 8 Yb at 4.18–4.21 Å
Yb ×2 at 0.0000 0.0000 0.0000; neighbours 6 Ge at 3.05 Å, 6 Ga at 3.52 Å, 8 Yb at 4.18–4.21 Å
Ga ×4 at 0.3333 0.6667 0.3480; neighbours 3 Ge at 2.51 Å, 6 Yb at 2.92–3.52 Å
Ge ×4 at 0.3333 0.6667 0.6105; neighbours 3 Ga at 2.51 Å, 6 Yb at 3.05–3.37 Å
Volume 63.7 Å³ per formula unit, formation energy -0.621 eV/atom
Same arrangement of atoms: NdZnGe, CeZnGe, SmZnGe, CaGaGe